## Crystal structures (calculated, ±0.05 eV per atom)

Ba2B2O5
Space group P2_1/c (No. 14), 36 atoms in the conventional cell
Cell: a = 10.609 Å, b = 4.223 Å, c = 13.192 Å, β = 105.14 °
Ba ×4 at 0.9222 0.2233 0.0896; neighbours 6 O at 2.60–2.72 Å
Ba ×4 at 0.5992 0.7543 0.1383; neighbours 8 O at 2.61–3.32 Å
B ×4 at 0.3233 0.3362 0.0708; neighbours 3 O at 1.35–1.43 Å
B ×4 at 0.2033 0.6768 0.1854; neighbours 3 O at 1.35–1.43 Å
O ×4 at 0.7769 0.7201 0.0147; neighbours 1 B at 1.35 Å, 3 Ba at 2.64–2.80 Å
O ×4 at 0.0858 0.7156 0.1154; neighbours 1 B at 1.35 Å, 3 Ba at 2.67–2.72 Å
O ×4 at 0.3090 0.5156 0.1588; neighbours 2 B at 1.43 Å, 2 Ba at 2.82–3.32 Å
O ×4 at 0.4481 0.2446 0.0776; neighbours 1 B at 1.36 Å, 3 Ba at 2.61–2.76 Å
O ×4 at 0.7676 0.2711 0.2126; neighbours 1 B at 1.36 Å, 3 Ba at 2.60–2.83 Å
Volume 142.6 Å³ per formula unit, formation energy -27.73 eV per formula unit

NaMo3H29C8Br4O8
Space group P-1 (No. 2), 106 atoms in the conventional cell
Cell: a = 10.543 Å, b = 10.726 Å, c = 11.708 Å, α = 79.89 °, β = 84.66 °, γ = 62.03 °
Na ×2 at 0.8634 0.8981 0.6345; neighbours 5 O at 2.27–2.41 Å
Mo ×2 at 0.3499 0.5316 0.9084; neighbours 1 O at 2.09 Å, 4 Br at 2.61 Å, 4 Mo at 2.62 Å
Mo ×2 at 0.5203 0.6490 0.9062; neighbours 1 O at 2.03 Å, 4 Br at 2.61–2.64 Å, 4 Mo at 2.62 Å
Mo ×2 at 0.6304 0.3734 0.9060; neighbours 1 O at 2.03 Å, 4 Br at 2.62–2.63 Å, 4 Mo at 2.62–2.63 Å
H ×2 at 0.1496 0.6941 0.6833; neighbours 1 O at 0.99 Å
H ×2 at 0.7058 0.1668 0.7178; neighbours 1 O at 0.99 Å
H ×2 at 0.8563 0.0800 0.4157; neighbours 1 O at 0.97 Å
H ×2 at 0.0173 0.7321 0.8351; neighbours 1 O at 0.98 Å
H ×2 at 0.6745 0.7731 0.6934; neighbours 1 O at 0.99 Å
H ×2 at 0.1224 0.4157 0.8640; neighbours 1 C at 1.10 Å
H ×2 at 0.0315 0.5348 0.7394; neighbours 1 C at 1.10 Å
H ×2 at 0.2138 0.4046 0.7283; neighbours 1 C at 1.10 Å
H ×2 at 0.5566 0.9509 0.8883; neighbours 1 C at 1.09 Å
H ×2 at 0.5018 0.0144 0.7427; neighbours 1 C at 1.09 Å
H ×2 at 0.3816 0.9907 0.8504; neighbours 1 C at 1.10 Å
H ×2 at 0.9500 0.0886 0.8893; neighbours 1 C at 1.10 Å
H ×2 at 0.9587 0.0922 0.7373; neighbours 1 C at 1.09 Å
H ×2 at 0.9667 0.2298 0.7960; neighbours 1 C at 1.10 Å
H ×2 at 0.1586 0.7473 0.4362; neighbours 1 C at 1.09 Å
H ×2 at 0.2740 0.5925 0.5296; neighbours 1 C at 1.09 Å
H ×2 at 0.0935 0.6301 0.5118; neighbours 1 C at 1.09 Å
H ×2 at 0.4700 0.2657 0.6485; neighbours 1 C at 1.10 Å
H ×2 at 0.5887 0.2841 0.5367; neighbours 1 C at 1.09 Å
H ×2 at 0.5425 0.1436 0.5473; neighbours 1 C at 1.09 Å
H ×2 at 0.7113 0.9158 0.4221; neighbours 1 C at 1.09 Å
H ×2 at 0.6625 0.0900 0.3469; neighbours 1 C at 1.09 Å
H ×2 at 0.8022 0.9401 0.2916; neighbours 1 C at 1.09 Å
H ×2 at 0.8003 0.7827 0.9533; neighbours 1 C at 1.09 Å
H ×2 at 0.9252 0.8289 0.0028; neighbours 1 C at 1.09 Å
H ×2 at 0.7741 0.9612 0.9216; neighbours 1 C at 1.09 Å
H ×2 at 0.8193 0.5447 0.6378; neighbours 1 C at 1.09 Å
H ×2 at 0.6790 0.6571 0.5388; neighbours 1 C at 1.09 Å
H ×2 at 0.8544 0.6371 0.5077; neighbours 1 C at 1.09 Å
C ×2 at 0.1350 0.4788 0.7835; neighbours 3 H at 1.10 Å, 1 O at 1.41 Å
C ×2 at 0.4942 0.9461 0.8212; neighbours 3 H at 1.09 Å, 1 O at 1.41 Å
C ×2 at 0.9165 0.1590 0.8060; neighbours 3 H at 1.09 Å, 1 O at 1.41 Å
C ×2 at 0.1640 0.6778 0.5172; neighbours 3 H at 1.09 Å, 1 O at 1.43 Å
C ×2 at 0.5659 0.2069 0.5974; neighbours 3 H at 1.09 Å, 1 O at 1.41 Å
C ×2 at 0.7525 0.9845 0.3708; neighbours 3 H at 1.09 Å, 1 O at 1.42 Å
C ×2 at 0.8546 0.8494 0.9316; neighbours 3 H at 1.09 Å, 1 O at 1.42 Å
C ×2 at 0.7757 0.6447 0.5771; neighbours 3 H at 1.09 Å, 1 O at 1.41 Å
Br ×2 at 0.2412 0.8065 0.9098; neighbours 3 Mo at 2.62 Å
Br ×2 at 0.4987 0.5527 0.7204; neighbours 3 Mo at 2.62 Å
Br ×2 at 0.4591 0.2573 0.9083; neighbours 3 Mo at 2.61–2.63 Å
Br ×2 at 0.1994 0.5098 0.0948; neighbours 3 Mo at 2.62 Å
O ×2 at 0.1768 0.5796 0.8056; neighbours 1 C at 1.41 Å, 1 Mo at 2.09 Å
O ×2 at 0.5467 0.8056 0.7979; neighbours 1 C at 1.41 Å, 1 Mo at 2.03 Å
O ×2 at 0.7662 0.2373 0.7980; neighbours 1 C at 1.41 Å, 1 Mo at 2.03 Å
O ×2 at 0.1198 0.7608 0.6094; neighbours 1 H at 0.99 Å, 1 C at 1.43 Å, 1 Na at 2.41 Å
O ×2 at 0.6838 0.1129 0.6691; neighbours 1 H at 0.99 Å, 1 C at 1.41 Å, 1 Na at 2.27 Å
O ×2 at 0.8547 0.9891 0.4389; neighbours 1 H at 0.97 Å, 1 C at 1.42 Å, 1 Na at 2.32 Å
O ×2 at 0.9317 0.8250 0.8252; neighbours 1 H at 0.98 Å, 1 C at 1.42 Å, 1 Na at 2.30 Å
O ×2 at 0.7477 0.7629 0.6314; neighbours 1 H at 0.99 Å, 1 C at 1.41 Å, 1 Na at 2.30 Å
Volume 575.6 Å³ per formula unit, formation energy -30.48 eV per formula unit

CuTmS2
Space group Pnma (No. 62), 16 atoms in the conventional cell
Cell: a = 13.236 Å, b = 3.923 Å, c = 6.189 Å
Tm ×4 at 0.1353 0.2500 0.5046; neighbours 6 S at 2.62–2.75 Å
Cu ×4 at 0.0494 0.7500 0.1148; neighbours 4 S at 2.30–2.46 Å
S ×4 at 0.2074 0.7500 0.2699; neighbours 1 Cu at 2.30 Å, 3 Tm at 2.62–2.65 Å
S ×4 at 0.0384 0.7500 0.7380; neighbours 3 Cu at 2.34–2.46 Å, 3 Tm at 2.75 Å
Volume 80.3 Å³ per formula unit, formation energy -6.50 eV per formula unit

Lu2Co3Al
Space group R-3m (No. 166), 18 atoms in the conventional cell
Cell: a = 5.219 Å, c = 11.856 Å
Lu ×6 at 0.0000 0.0000 0.3735; neighbours 9 Co at 2.88–3.01 Å, 4 Lu at 3.00–3.16 Å, 3 Al at 3.05 Å
Al ×3 at 0.6667 0.3333 0.3333; neighbours 6 Co at 2.48 Å, 6 Lu at 3.05 Å
Co ×9 at 0.6667 0.8333 0.8333; neighbours 2 Al at 2.48 Å, 4 Co at 2.61 Å, 6 Lu at 2.88–3.01 Å
Volume 93.2 Å³ per formula unit, formation energy -2.22 eV per formula unit
Same arrangement of atoms: Zr2V3Fe, Y2Co3Al, Dy2Co3Al, Zr2VCo3

Na6Ca2Ta4Si3P6O36
Space group Cc (No. 9), 228 atoms in the conventional cell
Cell: a = 15.381 Å, b = 8.802 Å, c = 22.258 Å, β = 90.06 °
Na ×4 at 0.0042 0.6298 0.2280; neighbours 7 O at 2.28–3.01 Å
Na ×4 at 0.3178 0.6931 0.2396; neighbours 7 O at 2.23–2.86 Å
Na ×4 at 0.1637 0.1230 0.9176; neighbours 7 O at 2.22–2.64 Å
Na ×4 at 0.4884 0.4937 0.5028; neighbours 6 O at 2.36–2.66 Å
Na ×4 at 0.3350 0.9770 0.8263; neighbours 6 O at 2.41–2.66 Å
Na ×4 at 0.1996 0.4036 0.1604; neighbours 5 O at 2.25–2.62 Å
Ca ×4 at 0.4955 0.5057 0.3676; neighbours 6 O at 2.15–2.33 Å
Ca ×4 at 0.3242 0.9945 0.6777; neighbours 6 O at 2.17–2.41 Å
Ta ×4 at 0.0020 0.9941 0.6467; neighbours 6 O at 1.91–2.06 Å
Ta ×4 at 0.3364 0.9899 0.9800; neighbours 6 O at 1.87–2.16 Å
Ta ×4 at 0.1600 0.4987 0.0200; neighbours 6 O at 1.88–1.99 Å
Ta ×4 at 0.1651 0.4982 0.3125; neighbours 6 O at 1.88–2.07 Å
Si ×4 at 0.1819 0.8549 0.5767; neighbours 4 O at 1.56–1.65 Å
Si ×4 at 0.3293 0.3084 0.5855; neighbours 4 O at 1.56–1.69 Å
Si ×4 at 0.0184 0.3707 0.9179; neighbours 4 O at 1.57–1.68 Å
P ×4 at 0.3564 0.3632 0.2551; neighbours 4 O at 1.48–1.58 Å
P ×4 at 0.0076 0.2915 0.2507; neighbours 4 O at 1.48–1.58 Å
P ×4 at 0.1444 0.8552 0.2592; neighbours 4 O at 1.49–1.59 Å
P ×4 at 0.4806 0.8517 0.5827; neighbours 4 O at 1.49–1.57 Å
P ×4 at 0.1765 0.7828 0.9203; neighbours 4 O at 1.49–1.57 Å
P ×4 at 0.3025 0.3456 0.9183; neighbours 4 O at 1.48–1.58 Å
O ×4 at 0.3953 0.4011 0.3141; neighbours 1 P at 1.48 Å, 1 Ca at 2.15 Å
O ×4 at 0.0065 0.1969 0.3054; neighbours 1 P at 1.48 Å, 1 Ca at 2.19 Å
O ×4 at 0.1060 0.8923 0.3190; neighbours 1 P at 1.49 Å, 1 Ca at 2.25 Å, 1 Na at 2.37 Å
O ×4 at 0.0792 0.1130 0.7063; neighbours 1 P at 1.57 Å, 1 Ta at 2.06 Å, 1 Na at 2.59 Å
O ×4 at 0.0201 0.8090 0.6929; neighbours 1 P at 1.57 Å, 1 Ta at 1.95 Å
O ×4 at 0.4017 0.5494 0.7020; neighbours 1 P at 1.57 Å, 1 Ta at 2.03 Å, 1 Na at 2.63 Å
O ×4 at 0.2433 0.8293 0.6316; neighbours 1 Si at 1.56 Å, 1 Ca at 2.17 Å, 1 Na at 2.25 Å
O ×4 at 0.3018 0.2278 0.6448; neighbours 1 Si at 1.56 Å, 1 Ca at 2.21 Å, 1 Na at 2.23 Å
O ×4 at 0.4566 0.9453 0.6358; neighbours 1 P at 1.49 Å, 1 Na at 2.28 Å, 1 Ca at 2.28 Å
O ×4 at 0.4204 0.1111 0.0277; neighbours 1 P at 1.57 Å, 1 Ta at 1.98 Å
O ×4 at 0.3422 0.8171 0.0286; neighbours 1 Si at 1.69 Å, 1 Ta at 1.87 Å
O ×4 at 0.2315 0.0719 0.0178; neighbours 1 Si at 1.65 Å, 1 Ta at 1.96 Å, 1 Na at 2.50 Å
O ×4 at 0.0669 0.4786 0.9656; neighbours 1 Si at 1.61 Å, 1 Ta at 1.88 Å
O ×4 at 0.1982 0.6779 0.9719; neighbours 1 P at 1.51 Å, 1 Ta at 1.99 Å
O ×4 at 0.2309 0.3716 0.9648; neighbours 1 P at 1.53 Å, 1 Ta at 1.99 Å, 1 Na at 2.64 Å
O ×4 at 0.2574 0.6120 0.3566; neighbours 1 P at 1.58 Å, 1 Ta at 2.00 Å, 1 Na at 2.86 Å
O ×4 at 0.1773 0.3168 0.3616; neighbours 1 P at 1.57 Å, 1 Ta at 1.94 Å
O ×4 at 0.0685 0.5755 0.3541; neighbours 1 Si at 1.68 Å, 1 Ta at 1.88 Å, 1 Na at 3.01 Å
O ×4 at 0.3831 0.5676 0.4311; neighbours 1 P at 1.48 Å, 1 Ca at 2.30 Å, 1 Na at 2.36 Å
O ×4 at 0.0939 0.1306 0.4285; neighbours 1 P at 1.49 Å, 1 Ca at 2.31 Å, 2 Na at 2.49–2.61 Å
O ×4 at 0.0268 0.8040 0.4316; neighbours 1 Si at 1.57 Å, 2 Na at 2.22–2.38 Å, 1 Ca at 2.33 Å
O ×4 at 0.0964 0.9608 0.5930; neighbours 1 Si at 1.65 Å, 1 Ta at 1.91 Å, 1 Na at 2.62 Å
O ×4 at 0.4245 0.3931 0.5924; neighbours 1 Si at 1.65 Å, 1 Ta at 1.92 Å, 1 Na at 2.39 Å
O ×4 at 0.4735 0.6804 0.5960; neighbours 1 P at 1.54 Å, 1 Ta at 2.04 Å, 1 Na at 2.66 Å
O ×4 at 0.2331 0.0762 0.7515; neighbours 1 P at 1.50 Å, 1 Ca at 2.28 Å, 2 Na at 2.43–2.45 Å
O ×4 at 0.4275 0.1103 0.7449; neighbours 1 P at 1.51 Å, 1 Ca at 2.41 Å, 3 Na at 2.42–2.59 Å
O ×4 at 0.3587 0.8050 0.7438; neighbours 1 P at 1.50 Å, 1 Ca at 2.29 Å, 2 Na at 2.34–2.41 Å
O ×4 at 0.4187 0.9324 0.9180; neighbours 1 Si at 1.63 Å, 1 Ta at 1.94 Å, 1 Na at 2.44 Å
O ×4 at 0.2534 0.8957 0.9156; neighbours 1 P at 1.55 Å, 1 Ta at 2.09 Å, 2 Na at 2.43–2.46 Å
O ×4 at 0.3168 0.1725 0.9165; neighbours 1 P at 1.54 Å, 1 Ta at 2.16 Å, 2 Na at 2.39–2.66 Å
O ×4 at 0.0771 0.6208 0.0675; neighbours 1 P at 1.54 Å, 1 Ta at 1.97 Å
O ×4 at 0.2596 0.5578 0.0689; neighbours 1 Si at 1.63 Å, 1 Ta at 1.95 Å, 1 Na at 2.62 Å
O ×4 at 0.1397 0.3128 0.0612; neighbours 1 Si at 1.65 Å, 1 Ta at 1.90 Å, 1 Na at 2.52 Å
O ×4 at 0.2613 0.4295 0.2538; neighbours 1 P at 1.58 Å, 1 Ta at 2.07 Å, 2 Na at 2.30–2.50 Å
O ×4 at 0.0900 0.3986 0.2502; neighbours 1 P at 1.58 Å, 1 Ta at 2.01 Å, 2 Na at 2.48–2.62 Å
O ×4 at 0.1566 0.6755 0.2558; neighbours 1 P at 1.59 Å, 1 Ta at 2.01 Å, 2 Na at 2.46–2.51 Å
Volume 753.3 Å³ per formula unit, formation energy -162.01 eV per formula unit

K
Space group Pm-3n (No. 223), 8 atoms in the conventional cell
Cell: a = 8.274 Å
K ×2 at 0.5000 0.5000 0.5000; neighbours 12 K at 4.63 Å
K ×6 at 0.0000 0.7500 0.5000; neighbours 14 K at 4.14–5.07 Å
Volume 70.8 Å³ per formula unit, formation energy 0.02 eV per formula unit
Same arrangement of atoms: W

Mn12O7F17
Space group P1 (No. 1), 36 atoms in the conventional cell
Cell: a = 4.731 Å, b = 5.639 Å, c = 15.583 Å, α = 88.28 °, β = 88.75 °, γ = 86.01 °
Mn ×1 at 0.9823 0.8537 0.4165; neighbours 2 O at 1.88–2.00 Å, 4 F at 1.97–2.09 Å
Mn ×1 at 0.9666 0.1960 0.2361; neighbours 1 O at 2.03 Å, 5 F at 2.05–2.31 Å
Mn ×1 at 0.0057 0.8406 0.0803; neighbours 4 F at 2.08–2.26 Å, 2 O at 2.13–2.14 Å
Mn ×1 at 0.9755 0.8328 0.7558; neighbours 2 O at 1.84–1.85 Å, 4 F at 2.00–2.16 Å
Mn ×1 at 0.9385 0.1382 0.5791; neighbours 2 O at 1.83–1.93 Å, 4 F at 1.98–2.16 Å
Mn ×1 at 0.0334 0.1669 0.9099; neighbours 5 F at 2.03–2.12 Å, 1 O at 2.11 Å
Mn ×1 at 0.4774 0.6417 0.5869; neighbours 5 F at 2.02–2.16 Å, 1 O at 2.08 Å
Mn ×1 at 0.5373 0.6571 0.9190; neighbours 2 O at 1.84–1.93 Å, 4 F at 1.93–2.18 Å
Mn ×1 at 0.4743 0.6875 0.2589; neighbours 5 F at 1.98–2.18 Å, 1 O at 2.13 Å
Mn ×1 at 0.5150 0.3563 0.0817; neighbours 2 O at 1.78–1.94 Å, 4 F at 2.02–2.09 Å
Mn ×1 at 0.4677 0.3513 0.4209; neighbours 2 O at 1.91–1.97 Å, 4 F at 1.95–2.17 Å
Mn ×1 at 0.5738 0.3463 0.7524; neighbours 3 O at 1.81–2.10 Å, 2 F at 1.95–2.05 Å
O ×1 at 0.7401 0.1285 0.1315; neighbours 3 Mn at 1.78–2.14 Å
O ×1 at 0.7455 0.1155 0.4718; neighbours 3 Mn at 1.93–2.00 Å
O ×1 at 0.7947 0.1052 0.8007; neighbours 3 Mn at 1.81–2.11 Å
O ×1 at 0.7109 0.3502 0.6403; neighbours 3 Mn at 1.83–2.08 Å
O ×1 at 0.7594 0.6203 0.8140; neighbours 3 Mn at 1.84–2.10 Å
O ×1 at 0.3239 0.6191 0.0178; neighbours 3 Mn at 1.84–2.13 Å
O ×1 at 0.2447 0.6174 0.3747; neighbours 3 Mn at 1.88–2.13 Å
F ×1 at 0.7756 0.8962 0.3081; neighbours 3 Mn at 1.97–2.23 Å
F ×1 at 0.7523 0.8489 0.6407; neighbours 3 Mn at 2.02–2.10 Å
F ×1 at 0.7913 0.8976 0.9656; neighbours 3 Mn at 2.03–2.12 Å
F ×1 at 0.7352 0.6043 0.1456; neighbours 3 Mn at 2.09–2.18 Å
F ×1 at 0.7030 0.3910 0.3174; neighbours 3 Mn at 1.95–2.12 Å
F ×1 at 0.7208 0.6171 0.4737; neighbours 3 Mn at 2.05–2.17 Å
F ×1 at 0.7815 0.4068 0.9761; neighbours 3 Mn at 1.96–2.08 Å
F ×1 at 0.2686 0.4193 0.1905; neighbours 3 Mn at 2.06–2.17 Å
F ×1 at 0.2482 0.3717 0.5286; neighbours 3 Mn at 1.96–2.16 Å
F ×1 at 0.3449 0.3681 0.8575; neighbours 3 Mn at 1.95–2.18 Å
F ×1 at 0.2581 0.5819 0.7080; neighbours 3 Mn at 2.03–2.16 Å
F ×1 at 0.2196 0.9123 0.1910; neighbours 3 Mn at 1.98–2.08 Å
F ×1 at 0.1917 0.8873 0.5265; neighbours 3 Mn at 1.98–2.09 Å
F ×1 at 0.2230 0.1154 0.3590; neighbours 3 Mn at 2.09–2.31 Å
F ×1 at 0.2655 0.1335 0.0251; neighbours 3 Mn at 2.02–2.26 Å
F ×1 at 0.2678 0.8705 0.8585; neighbours 3 Mn at 1.93–2.16 Å
F ×1 at 0.1863 0.0535 0.6796; neighbours 2 Mn at 2.00 Å
Volume 414.4 Å³ per formula unit, formation energy -91.66 eV per formula unit

KMg6Cr
Space group Amm2 (No. 38), 16 atoms in the conventional cell
Cell: a = 5.187 Å, b = 6.526 Å, c = 11.958 Å
K ×2 at 0.0000 0.5000 0.3212; neighbours 10 Mg at 3.27–3.52 Å, 2 Cr at 3.37 Å
Mg ×4 at 0.0000 0.2542 0.0808; neighbours 2 Cr at 3.13 Å, 8 Mg at 3.15–3.49 Å, 2 K at 3.29–3.52 Å
Mg ×2 at 0.0000 0.0000 0.3378; neighbours 10 Mg at 3.22–3.49 Å, 2 K at 3.27 Å
Mg ×4 at 0.5000 0.7626 0.4314; neighbours 1 Cr at 2.95 Å, 8 Mg at 3.10–3.43 Å, 2 K at 3.38 Å
Mg ×2 at 0.5000 0.0000 0.1756; neighbours 10 Mg at 3.24–3.43 Å, 2 Cr at 3.29 Å
Cr ×2 at 0.5000 0.5000 0.1412; neighbours 8 Mg at 2.95–3.29 Å, 2 K at 3.37 Å
Volume 202.4 Å³ per formula unit, formation energy 2.69 eV per formula unit